# Crystal structures (calculated, from a machine-learned potential, ±3 kJ/mol per atom)

### LiRu2O4
Space group Pnma (No. 62), 28 atoms in the conventional cell
Cell: a = 9.185 Å, b = 2.744 Å, c = 11.032 Å
Li ×4 at 0.2514 0.7500 0.8844
Ru ×4 at 0.9144 0.7500 0.3947
Ru ×4 at 0.9416 0.7500 0.8815
O ×4 at 0.0284 0.7500 0.7216
O ×4 at 0.9053 0.7500 0.0637
O ×4 at 0.7070 0.7500 0.3371
O ×4 at 0.1175 0.7500 0.4694
Volume 69.5 Å³ per formula unit, formation energy -833 kJ/mol

### Li11Ru8O24
Space group P-1 (No. 2), 43 atoms in the conventional cell
Cell: a = 5.102 Å, b = 8.829 Å, c = 9.618 Å, α = 98.67 °, β = 94.96 °, γ = 90.18 °
Li ×2 at 0.4904 0.6930 0.0093
Li ×2 at 0.0513 0.8390 0.0093
Li ×2 at 0.7848 0.5829 0.5072
Li ×2 at 0.2630 0.7441 0.5061
Li ×1 at 0.0000 0.5000 0.0000
Li ×2 at 0.7332 0.9307 0.5058
Ru ×2 at 0.6334 0.7953 0.7551
Ru ×2 at 0.6192 0.4605 0.7498
Ru ×2 at 0.8815 0.7069 0.2530
Ru ×2 at 0.8605 0.0408 0.2477
O ×2 at 0.7288 0.8498 0.1372
O ×2 at 0.3354 0.8280 0.8686
O ×2 at 0.7754 0.6437 0.8689
O ×2 at 0.5851 0.7061 0.3699
O ×2 at 0.6779 0.5394 0.1349
O ×2 at 0.1786 0.6722 0.1315
O ×2 at 0.9304 0.7908 0.6358
O ×2 at 0.4787 0.6100 0.6344
O ×2 at 0.0868 0.5775 0.3738
O ×2 at 0.8468 0.9591 0.8668
O ×2 at 0.5669 0.0777 0.3705
O ×2 at 0.9783 0.1041 0.6323
Volume 426.7 Å³ per formula unit, formation energy -5990 kJ/mol

### LiSm2RuO6
Space group P2_1/c (No. 14), 20 atoms in the conventional cell
Cell: a = 5.321 Å, b = 5.715 Å, c = 9.195 Å, β = 124.71 °
Li ×2 at 0.0000 0.5000 0.5000
Sm ×4 at 0.2315 0.0747 0.7490
Ru ×2 at 0.5000 0.5000 0.0000
O ×4 at 0.2683 0.7917 0.9451
O ×4 at 0.3571 0.4655 0.7541
O ×4 at 0.1493 0.3178 0.9503
Volume 114.9 Å³ per formula unit, formation energy -2570 kJ/mol

* * *

# Crystal structure (±0.03 eV/atom)

### LiSr4Y2Ru2O12
Space group P1 (No. 1), 21 atoms in the conventional cell
Cell: a = 5.743 Å, b = 5.835 Å, c = 8.239 Å, α = 89.13 °, β = 87.46 °, γ = 89.99 °
Sr ×1 at 0.5105 0.4555 0.7582; neighbours 10 O at 2.54–3.36 Å
Sr ×1 at 0.9430 0.9351 0.7134; neighbours 10 O at 2.45–3.38 Å
Sr ×1 at 0.0009 0.0434 0.2630; neighbours 11 O at 2.47–3.38 Å
Sr ×1 at 0.4840 0.5433 0.2529; neighbours 10 O at 2.51–3.31 Å
Li ×1 at 0.1520 0.0822 0.9390; neighbours 4 O at 1.81–2.03 Å
Y ×1 at 0.4779 1.0000 0.5031; neighbours 6 O at 2.19–2.25 Å
Y ×1 at 0.0081 0.5169 0.0047; neighbours 6 O at 2.18–2.28 Å
Ru ×1 at 0.5283 0.9993 0.0085; neighbours 6 O at 1.93–2.07 Å
Ru ×1 at 0.9869 0.4958 0.4989; neighbours 6 O at 1.94–1.99 Å
O ×1 at 0.9221 0.4851 0.2680; neighbours 1 Ru at 1.96 Å, 1 Y at 2.21 Å, 4 Sr at 2.55–3.29 Å
O ×1 at 0.5789 0.9839 0.2383; neighbours 1 Ru at 1.93 Å, 1 Y at 2.24 Å, 4 Sr at 2.47–3.33 Å
O ×1 at 0.0599 0.5147 0.7300; neighbours 1 Ru at 1.97 Å, 1 Y at 2.27 Å, 3 Sr at 2.55–3.17 Å
O ×1 at 0.4194 0.0236 0.7748; neighbours 1 Li at 2.03 Å, 1 Ru at 2.05 Å, 1 Y at 2.25 Å, 4 Sr at 2.57–3.36 Å
O ×1 at 0.7818 0.2293 0.5359; neighbours 1 Ru at 1.96 Å, 1 Y at 2.23 Å, 3 Sr at 2.45–2.76 Å
O ×1 at 0.6990 0.7195 0.9563; neighbours 1 Ru at 1.95 Å, 1 Y at 2.18 Å, 3 Sr at 2.54–2.87 Å
O ×1 at 0.1823 0.7705 0.4608; neighbours 1 Ru at 1.97 Å, 1 Y at 2.21 Å, 3 Sr at 2.52–2.74 Å
O ×1 at 0.3251 0.2903 0.0406; neighbours 1 Li at 1.81 Å, 1 Ru at 2.07 Å, 1 Y at 2.28 Å, 3 Sr at 2.51–2.92 Å
O ×1 at 0.2316 0.8157 0.0496; neighbours 1 Li at 1.86 Å, 1 Ru at 2.03 Å, 1 Y at 2.21 Å, 3 Sr at 2.54–3.35 Å
O ×1 at 0.2509 0.2942 0.4598; neighbours 1 Ru at 1.94 Å, 1 Y at 2.19 Å, 4 Sr at 2.56–3.38 Å
O ×1 at 0.8282 0.1761 0.9614; neighbours 1 Li at 1.94 Å, 1 Ru at 2.03 Å, 1 Y at 2.28 Å, 3 Sr at 2.56–3.00 Å
O ×1 at 0.7124 0.6984 0.5360; neighbours 1 Ru at 1.99 Å, 1 Y at 2.24 Å, 4 Sr at 2.46–3.38 Å
Volume 275.8 Å³ per formula unit, formation energy -2.632 eV/atom